Crystal structures (computed, from a machine-learned potential, ±0.7 kcal/mol per atom)

GaClO
Space group Pca2_1 (No. 29), 12 atoms in the conventional cell
Cell: a = 5.635 Å, b = 8.251 Å, c = 5.066 Å
Ga ×4 at 0.5824 0.6053 0.9918; neighbours 3 O at 1.85–1.88 Å, 1 Cl at 2.10 Å
Cl ×4 at 0.4905 0.8438 0.0934; neighbours 1 Ga at 2.10 Å
O ×4 at 0.8726 0.5441 0.1438; neighbours 3 Ga at 1.85–1.88 Å
Volume 58.9 Å³ per formula unit, formation energy -130 kcal/mol

GaReCl6O2
Space group P2_1/c (No. 14), 40 atoms in the conventional cell
Cell: a = 11.740 Å, b = 8.222 Å, c = 10.882 Å, β = 113.18 °
Ga ×4 at 0.2549 0.3498 0.3719; neighbours 4 Cl at 2.13–2.25 Å
Re ×4 at 0.2436 0.7850 0.3745; neighbours 2 O at 1.68 Å, 4 Cl at 2.26–2.66 Å
Cl ×4 at 0.1621 0.5328 0.2098; neighbours 1 Ga at 2.25 Å, 1 Re at 2.66 Å
Cl ×4 at 0.6201 0.7026 0.1775; neighbours 1 Ga at 2.13 Å
Cl ×4 at 0.5939 0.2486 0.6851; neighbours 1 Re at 2.26 Å
Cl ×4 at 0.3540 0.5355 0.5290; neighbours 1 Ga at 2.25 Å, 1 Re at 2.65 Å
Cl ×4 at 0.1232 0.2730 0.9278; neighbours 1 Ga at 2.13 Å
Cl ×4 at 0.0875 0.7983 0.9321; neighbours 1 Re at 2.26 Å
O ×4 at 0.3141 0.5909 0.0053; neighbours 1 Re at 1.68 Å
O ×4 at 0.8406 0.0917 0.7519; neighbours 1 Re at 1.68 Å
Volume 241.4 Å³ per formula unit, formation energy -265 kcal/mol

RbGaCl4
Space group Pnma (No. 62), 24 atoms in the conventional cell
Cell: a = 10.990 Å, b = 6.987 Å, c = 9.204 Å
Rb ×4 at 0.6822 0.2500 0.8257; neighbours 10 Cl at 3.28–3.84 Å
Ga ×4 at 0.9333 0.7500 0.8105; neighbours 4 Cl at 2.17 Å
Cl ×4 at 0.1062 0.7500 0.9235; neighbours 1 Ga at 2.17 Å, 1 Rb at 3.28 Å
Cl ×4 at 0.7781 0.7500 0.9557; neighbours 1 Ga at 2.17 Å, 3 Rb at 3.43–3.84 Å
Cl ×8 at 0.4213 0.0014 0.8286; neighbours 1 Ga at 2.18 Å, 3 Rb at 3.35–3.81 Å
Volume 176.7 Å³ per formula unit, formation energy -248 kcal/mol

Ga3Sb7S8Cl14
Space group P2_1 (No. 4), 64 atoms in the conventional cell
Cell: a = 8.609 Å, b = 11.931 Å, c = 16.934 Å, β = 93.40 °
Ga ×2 at 0.7798 0.1438 0.9634; neighbours 4 Cl at 2.16–2.20 Å
Ga ×2 at 0.7314 0.6179 0.7338; neighbours 4 Cl at 2.15–2.20 Å
Ga ×2 at 0.7677 0.1320 0.5293; neighbours 4 Cl at 2.16–2.21 Å
Sb ×2 at 0.1831 0.1300 0.7558; neighbours 4 S at 2.59–2.75 Å
Sb ×2 at 0.4569 0.9223 0.8563; neighbours 3 S at 2.44–2.55 Å
Sb ×2 at 0.0552 0.8549 0.8517; neighbours 3 S at 2.46–2.53 Å
Sb ×2 at 0.2512 0.8458 0.6557; neighbours 1 Cl at 2.36 Å, 2 S at 2.45–2.59 Å
Sb ×2 at 0.0687 0.4052 0.6532; neighbours 3 S at 2.46–2.52 Å
Sb ×2 at 0.4694 0.3359 0.6769; neighbours 3 S at 2.45–2.56 Å
Sb ×2 at 0.2556 0.4189 0.8609; neighbours 1 Cl at 2.39 Å, 2 S at 2.46–2.57 Å
S ×2 at 0.4164 0.0082 0.7185; neighbours 3 Sb at 2.55–2.59 Å
S ×2 at 0.2983 0.7555 0.8284; neighbours 2 Sb at 2.44 Å
S ×2 at 0.2196 0.0220 0.8961; neighbours 3 Sb at 2.49–2.71 Å
S ×2 at 0.0169 0.9191 0.7128; neighbours 2 Sb at 2.45–2.48 Å
S ×2 at 0.2347 0.2405 0.6175; neighbours 3 Sb at 2.48–2.75 Å
S ×2 at 0.3120 0.5042 0.6925; neighbours 2 Sb at 2.45–2.46 Å
S ×2 at 0.4153 0.2536 0.8122; neighbours 3 Sb at 2.56–2.62 Å
S ×2 at 0.0210 0.3428 0.7906; neighbours 2 Sb at 2.46–2.50 Å
Cl ×2 at 0.2204 0.3095 0.9770; neighbours 1 Sb at 2.39 Å
Cl ×2 at 0.1904 0.9647 0.5467; neighbours 1 Sb at 2.36 Å
Cl ×2 at 0.7857 0.3245 0.9611; neighbours 1 Ga at 2.16 Å
Cl ×2 at 0.9620 0.0796 0.0465; neighbours 1 Ga at 2.18 Å
Cl ×2 at 0.5531 0.0906 0.0009; neighbours 1 Ga at 2.18 Å
Cl ×2 at 0.8136 0.0731 0.8456; neighbours 1 Ga at 2.20 Å
Cl ×2 at 0.9863 0.6293 0.7527; neighbours 1 Ga at 2.20 Å
Cl ×2 at 0.6857 0.5444 0.6189; neighbours 1 Ga at 2.15 Å
Cl ×2 at 0.6500 0.7912 0.7372; neighbours 1 Ga at 2.18 Å
Cl ×2 at 0.6385 0.5124 0.8234; neighbours 1 Ga at 2.16 Å
Cl ×2 at 0.8398 0.1882 0.6502; neighbours 1 Ga at 2.21 Å
Cl ×2 at 0.7351 0.9528 0.5275; neighbours 1 Ga at 2.16 Å
Cl ×2 at 0.9497 0.1794 0.4504; neighbours 1 Ga at 2.19 Å
Cl ×2 at 0.5570 0.2256 0.4966; neighbours 1 Ga at 2.17 Å
Volume 868.1 Å³ per formula unit, formation energy -645 kcal/mol

Ga8Sb7Se8Cl29
Space group P-1 (No. 2), 104 atoms in the conventional cell
Cell: a = 10.811 Å, b = 15.437 Å, c = 18.885 Å, α = 79.98 °, β = 84.23 °, γ = 70.57 °
Ga ×2 at 0.7914 0.3725 0.5871; neighbours 4 Cl at 2.15–2.21 Å
Ga ×2 at 0.9589 0.2734 0.9963; neighbours 4 Cl at 2.14–2.21 Å
Ga ×2 at 0.6378 0.6006 0.9037; neighbours 4 Cl at 2.13–2.29 Å
Ga ×2 at 0.5677 0.7986 0.7464; neighbours 4 Cl at 2.14–2.33 Å
Ga ×2 at 0.4147 0.8328 0.4967; neighbours 4 Cl at 2.14–2.32 Å
Ga ×2 at 0.7767 0.8340 0.4955; neighbours 4 Cl at 2.14–2.32 Å
Ga ×2 at 0.6846 0.0459 0.9806; neighbours 4 Cl at 2.13–2.31 Å
Ga ×2 at 0.8737 0.1109 0.8115; neighbours 4 Cl at 2.15–2.31 Å
Sb ×2 at 0.2200 0.4870 0.7311; neighbours 6 Se at 2.72–3.10 Å
Sb ×2 at 0.2699 0.7081 0.7903; neighbours 3 Se at 2.58–2.69 Å
Sb ×2 at 0.1249 0.7238 0.6108; neighbours 3 Se at 2.65–2.69 Å
Sb ×2 at 0.9366 0.7044 0.7916; neighbours 3 Se at 2.59–2.69 Å
Sb ×2 at 0.1493 0.2557 0.7116; neighbours 3 Se at 2.59–2.71 Å
Sb ×2 at 0.2874 0.2733 0.8831; neighbours 3 Se at 2.66–2.69 Å
Sb ×2 at 0.5030 0.2546 0.7104; neighbours 3 Se at 2.60–2.71 Å
Se ×2 at 0.1565 0.5793 0.8470; neighbours 3 Sb at 2.69–2.72 Å
Se ×2 at 0.0584 0.8214 0.7213; neighbours 3 Sb at 2.67–2.69 Å
Se ×2 at 0.3480 0.6326 0.6750; neighbours 3 Sb at 2.58–3.01 Å
Se ×2 at 0.9726 0.6272 0.6767; neighbours 3 Sb at 2.59–2.97 Å
Se ×2 at 0.0825 0.3772 0.8055; neighbours 3 Sb at 2.66–2.74 Å
Se ×2 at 0.3613 0.1526 0.7886; neighbours 3 Sb at 2.68–2.71 Å
Se ×2 at 0.3007 0.3357 0.6311; neighbours 3 Sb at 2.59–3.10 Å
Se ×2 at 0.4328 0.3718 0.8071; neighbours 3 Sb at 2.67–2.75 Å
Cl ×2 at 0.5945 0.4219 0.6390; neighbours 1 Ga at 2.20 Å
Cl ×2 at 0.8606 0.2236 0.5933; neighbours 1 Ga at 2.15 Å
Cl ×2 at 0.7787 0.4403 0.4737; neighbours 1 Ga at 2.21 Å
Cl ×2 at 0.9231 0.4217 0.6391; neighbours 1 Ga at 2.20 Å
Cl ×2 at 0.9718 0.1858 0.1026; neighbours 1 Ga at 2.21 Å
Cl ×2 at 0.0799 0.1806 0.9209; neighbours 1 Ga at 2.21 Å
Cl ×2 at 0.7560 0.3375 0.9740; neighbours 1 Ga at 2.14 Å
Cl ×2 at 0.0629 0.3718 0.0003; neighbours 1 Ga at 2.18 Å
Cl ×2 at 0.6260 0.5888 0.0182; neighbours 1 Ga at 2.13 Å
Cl ×2 at 0.8335 0.5442 0.8574; neighbours 1 Ga at 2.16 Å
Cl ×2 at 0.5043 0.5496 0.8588; neighbours 1 Ga at 2.16 Å
Cl ×2 at 0.5720 0.7588 0.8709; neighbours 2 Ga at 2.29–2.33 Å
Cl ×2 at 0.7051 0.8739 0.7226; neighbours 1 Ga at 2.14 Å
Cl ×2 at 0.6325 0.6694 0.7055; neighbours 1 Ga at 2.14 Å
Cl ×2 at 0.3672 0.8818 0.7285; neighbours 1 Ga at 2.15 Å
Cl ×2 at 0.2390 0.8897 0.5611; neighbours 1 Ga at 2.16 Å
Cl ×2 at 0.4692 0.6851 0.5041; neighbours 1 Ga at 2.14 Å
Cl ×2 at 0.4132 0.9060 0.3889; neighbours 1 Ga at 2.15 Å
Cl ×2 at 0.5695 0.8682 0.5528; neighbours 2 Ga at 2.32 Å
Cl ×2 at 0.8757 0.8956 0.5558; neighbours 1 Ga at 2.15 Å
Cl ×2 at 0.8623 0.6862 0.5054; neighbours 1 Ga at 2.14 Å
Cl ×2 at 0.7425 0.9020 0.3862; neighbours 1 Ga at 2.15 Å
Cl ×2 at 0.7000 0.0466 0.0921; neighbours 1 Ga at 2.13 Å
Cl ×2 at 0.6495 0.9282 0.9519; neighbours 1 Ga at 2.14 Å
Cl ×2 at 0.5676 0.1813 0.9264; neighbours 1 Ga at 2.18 Å
Cl ×2 at 0.8882 0.0487 0.9317; neighbours 2 Ga at 2.31 Å
Cl ×2 at 0.0713 0.0521 0.7698; neighbours 1 Ga at 2.15 Å
Cl ×2 at 0.7337 0.0583 0.7755; neighbours 1 Ga at 2.15 Å
Cl ×2 at 0.8101 0.2604 0.7950; neighbours 1 Ga at 2.15 Å
Volume 1461.9 Å³ per formula unit, formation energy -1264 kcal/mol

Ga7Sb7Te8Cl26
Space group P-1 (No. 2), 96 atoms in the conventional cell
Cell: a = 10.708 Å, b = 15.484 Å, c = 18.771 Å, α = 68.47 °, β = 83.93 °, γ = 88.68 °
Ga ×2 at 0.2226 0.8616 0.5998; neighbours 4 Cl at 2.15–2.21 Å
Ga ×2 at 0.6975 0.3090 0.9394; neighbours 4 Cl at 2.15–2.22 Å
Ga ×2 at 0.8025 0.9733 0.1598; neighbours 4 Cl at 2.15–2.19 Å
Ga ×2 at 0.2124 0.5235 0.8717; neighbours 4 Cl at 2.15–2.28 Å
Ga ×2 at 0.1877 0.3643 0.7589; neighbours 4 Cl at 2.15–2.31 Å
Ga ×2 at 0.9194 0.6589 0.5466; neighbours 4 Cl at 2.15–2.30 Å
Ga ×2 at 0.5615 0.6624 0.5470; neighbours 4 Cl at 2.14–2.32 Å
Sb ×2 at 0.7232 0.9622 0.7665; neighbours 6 Te at 2.94–3.20 Å
Sb ×2 at 0.8814 0.1923 0.7903; neighbours 3 Te at 2.81–2.89 Å
Sb ×2 at 0.7446 0.2112 0.5918; neighbours 3 Te at 2.84–2.88 Å
Sb ×2 at 0.5126 0.1781 0.7819; neighbours 3 Te at 2.85–2.88 Å
Sb ×2 at 0.5139 0.7366 0.7687; neighbours 3 Te at 2.79–2.88 Å
Sb ×2 at 0.6828 0.7216 0.9536; neighbours 3 Te at 2.83–2.88 Å
Sb ×2 at 0.8955 0.7285 0.7632; neighbours 3 Te at 2.82–2.91 Å
Te ×2 at 0.6858 0.0574 0.8765; neighbours 3 Sb at 2.86–2.94 Å
Te ×2 at 0.7071 0.3118 0.6940; neighbours 3 Sb at 2.88 Å
Te ×2 at 0.9371 0.1115 0.6794; neighbours 3 Sb at 2.81–3.15 Å
Te ×2 at 0.5369 0.0880 0.6734; neighbours 3 Sb at 2.85–2.98 Å
Te ×2 at 0.5077 0.8473 0.8630; neighbours 3 Sb at 2.88–2.95 Å
Te ×2 at 0.6887 0.6112 0.8608; neighbours 3 Sb at 2.85–2.91 Å
Te ×2 at 0.7176 0.8332 0.6672; neighbours 3 Sb at 2.79–3.20 Å
Te ×2 at 0.9012 0.8225 0.8689; neighbours 3 Sb at 2.83–3.09 Å
Cl ×2 at 0.2262 0.9440 0.4762; neighbours 1 Ga at 2.20 Å
Cl ×2 at 0.3856 0.9038 0.6409; neighbours 1 Ga at 2.19 Å
Cl ×2 at 0.0477 0.8995 0.6540; neighbours 1 Ga at 2.21 Å
Cl ×2 at 0.2236 0.7152 0.6219; neighbours 1 Ga at 2.15 Å
Cl ×2 at 0.8264 0.1995 0.9880; neighbours 1 Ga at 2.15 Å
Cl ×2 at 0.6171 0.3818 0.0130; neighbours 1 Ga at 2.18 Å
Cl ×2 at 0.7872 0.4038 0.8308; neighbours 1 Ga at 2.17 Å
Cl ×2 at 0.5299 0.2461 0.9155; neighbours 1 Ga at 2.22 Å
Cl ×2 at 0.7758 0.8473 0.2633; neighbours 1 Ga at 2.19 Å
Cl ×2 at 0.6570 0.9713 0.0867; neighbours 1 Ga at 2.19 Å
Cl ×2 at 0.7892 0.0905 0.1955; neighbours 1 Ga at 2.15 Å
Cl ×2 at 0.9866 0.9729 0.0978; neighbours 1 Ga at 2.18 Å
Cl ×2 at 0.1295 0.5031 0.7718; neighbours 2 Ga at 2.28–2.31 Å
Cl ×2 at 0.1744 0.6683 0.8469; neighbours 1 Ga at 2.15 Å
Cl ×2 at 0.1104 0.4306 0.9767; neighbours 1 Ga at 2.16 Å
Cl ×2 at 0.4065 0.4872 0.8629; neighbours 1 Ga at 2.15 Å
Cl ×2 at 0.0499 0.3618 0.6829; neighbours 1 Ga at 2.17 Å
Cl ×2 at 0.1673 0.2635 0.8742; neighbours 1 Ga at 2.15 Å
Cl ×2 at 0.3741 0.3832 0.7003; neighbours 1 Ga at 2.15 Å
Cl ×2 at 0.7508 0.6245 0.4942; neighbours 2 Ga at 2.30 Å
Cl ×2 at 0.8789 0.5849 0.6684; neighbours 1 Ga at 2.15 Å
Cl ×2 at 0.0765 0.6063 0.4937; neighbours 1 Ga at 2.16 Å
Cl ×2 at 0.9297 0.8067 0.5156; neighbours 1 Ga at 2.15 Å
Cl ×2 at 0.5487 0.5911 0.6696; neighbours 1 Ga at 2.15 Å
Cl ×2 at 0.4330 0.6126 0.4888; neighbours 1 Ga at 2.16 Å
Cl ×2 at 0.5628 0.8107 0.5122; neighbours 1 Ga at 2.14 Å
Volume 1439.2 Å³ per formula unit, formation energy -1082 kcal/mol

GaSeCl
Space group Pnnm (No. 58), 12 atoms in the conventional cell
Cell: a = 5.549 Å, b = 14.217 Å, c = 3.767 Å
Ga ×4 at 0.0234 0.6874 0.0000; neighbours 1 Cl at 2.15 Å, 3 Se at 2.43 Å
Se ×4 at 0.7485 0.1669 0.0000; neighbours 3 Ga at 2.43 Å
Cl ×4 at 0.7328 0.4299 0.0000; neighbours 1 Ga at 2.15 Å
Volume 74.3 Å³ per formula unit, formation energy -73 kcal/mol

Ga2Te2Cl7
Space group P2_1/c (No. 14), 44 atoms in the conventional cell
Cell: a = 9.030 Å, b = 10.869 Å, c = 13.032 Å, β = 90.50 °
Ga ×4 at 0.7414 0.4249 0.8398; neighbours 4 Cl at 2.14–2.30 Å
Ga ×4 at 0.1270 0.3198 0.7931; neighbours 4 Cl at 2.14–2.31 Å
Te ×4 at 0.4344 0.1604 0.0331; neighbours 2 Te at 2.68 Å
Te ×4 at 0.6829 0.0656 0.9548; neighbours 2 Te at 2.68 Å
Cl ×4 at 0.6300 0.5892 0.7910; neighbours 1 Ga at 2.14 Å
Cl ×4 at 0.6904 0.3671 0.9950; neighbours 1 Ga at 2.17 Å
Cl ×4 at 0.7279 0.2743 0.7338; neighbours 1 Ga at 2.14 Å
Cl ×4 at 0.9860 0.4800 0.8563; neighbours 2 Ga at 2.30–2.31 Å
Cl ×4 at 0.0938 0.3267 0.6283; neighbours 1 Ga at 2.17 Å
Cl ×4 at 0.0520 0.1585 0.8718; neighbours 1 Ga at 2.14 Å
Cl ×4 at 0.3456 0.3806 0.8337; neighbours 1 Ga at 2.14 Å
Volume 319.8 Å³ per formula unit, formation energy -279 kcal/mol